Crystal structures (calculated, machine-learned potential, ±5 kJ/mol per atom)

Rb2AgVSe2
Space group P1 (No. 1), 24 atoms in the conventional cell
Cell: a = 5.813 Å, b = 5.813 Å, c = 23.416 Å, α = 96.83 °, β = 96.81 °, γ = 90.16 °
Rb ×1 at 0.9025 0.6654 0.3940; neighbours 4 Se at 3.22–3.40 Å
Rb ×1 at 0.4040 0.2255 0.3946; neighbours 4 Se at 3.22–3.41 Å
Rb ×1 at 0.2756 0.5946 0.6061; neighbours 4 Se at 3.22–3.40 Å
Rb ×1 at 0.2657 0.0875 0.1062; neighbours 4 Se at 3.22–3.40 Å
Rb ×1 at 0.8350 0.0953 0.6053; neighbours 4 Se at 3.22–3.41 Å
Rb ×1 at 0.7642 0.5274 0.1055; neighbours 4 Se at 3.22–3.41 Å
Rb ×1 at 0.9740 0.2340 0.8938; neighbours 4 Se at 3.22–3.40 Å
Rb ×1 at 0.4145 0.7331 0.8945; neighbours 4 Se at 3.22–3.41 Å
V ×1 at 0.6237 0.4150 0.7499; neighbours 4 Se at 2.55 Å
V ×1 at 0.6258 0.9151 0.7499; neighbours 4 Se at 2.55 Å
V ×1 at 0.5835 0.8769 0.2501; neighbours 4 Se at 2.55 Å
V ×1 at 0.0836 0.8759 0.2501; neighbours 4 Se at 2.55 Å
Ag ×1 at 0.1980 0.6684 0.7502; neighbours 2 Se at 2.77 Å
Ag ×1 at 0.0516 0.1688 0.7497; neighbours 2 Se at 2.77 Å
Ag ×1 at 0.3321 0.3035 0.2503; neighbours 2 Se at 2.77 Å
Ag ×1 at 0.8313 0.4494 0.2499; neighbours 2 Se at 2.77 Å
Se ×1 at 0.4587 0.2001 0.8250; neighbours 2 V at 2.55 Å, 1 Ag at 2.77 Å, 4 Rb at 3.22–3.40 Å
Se ×1 at 0.8626 0.7011 0.8251; neighbours 2 V at 2.55 Å, 1 Ag at 2.77 Å, 4 Rb at 3.22–3.41 Å
Se ×1 at 0.2973 0.6382 0.1750; neighbours 2 V at 2.55 Å, 1 Ag at 2.77 Å, 4 Rb at 3.22–3.40 Å
Se ×1 at 0.7909 0.6290 0.6748; neighbours 2 V at 2.55 Å, 1 Ag at 2.77 Å, 4 Rb at 3.22–3.40 Å
Se ×1 at 0.7983 0.0421 0.1749; neighbours 2 V at 2.55 Å, 1 Ag at 2.77 Å, 4 Rb at 3.22–3.41 Å
Se ×1 at 0.3870 0.1280 0.6747; neighbours 2 V at 2.55 Å, 1 Ag at 2.77 Å, 4 Rb at 3.22–3.41 Å
Se ×1 at 0.8704 0.1147 0.3252; neighbours 2 V at 2.55 Å, 1 Ag at 2.77 Å, 4 Rb at 3.22–3.40 Å
Se ×1 at 0.3695 0.7108 0.3253; neighbours 2 V at 2.55 Å, 1 Ag at 2.77 Å, 4 Rb at 3.22–3.41 Å
Volume 195.0 Å³ per formula unit, formation energy -360 kJ/mol

---

Na2Zn3GeAs4
Space group Cm (No. 8), 20 atoms in the conventional cell
Cell: a = 16.319 Å, b = 4.081 Å, c = 7.063 Å, β = 115.31 °
Na ×2 at 0.4876 0.0000 0.4958; neighbours 6 As at 2.91–3.15 Å, 3 Zn at 3.36–3.44 Å, 4 Na at 4.00–4.08 Å
Na ×2 at 0.4976 0.5000 0.9925; neighbours 6 As at 2.98–3.21 Å, 3 Zn at 3.40–3.42 Å, 4 Na at 4.00–4.08 Å
Zn ×2 at 0.2009 0.0000 0.8800; neighbours 4 As at 2.51–2.62 Å, 3 Zn at 2.90–2.98 Å
Zn ×2 at 0.3274 0.0000 0.6761; neighbours 4 As at 2.39–2.92 Å, 1 Zn at 2.98 Å, 3 Na at 3.36–3.40 Å
Zn ×2 at 0.3238 0.5000 0.1408; neighbours 4 As at 2.41–2.85 Å, 2 Zn at 2.90 Å, 3 Na at 3.42–3.44 Å
Ge ×2 at 0.1829 0.5000 0.3394; neighbours 4 As at 2.45–2.55 Å
As ×2 at 0.3762 0.0000 0.0463; neighbours 4 Zn at 2.39–2.59 Å, 3 Na at 2.91–2.98 Å
As ×2 at 0.3491 0.5000 0.5129; neighbours 3 Zn at 2.44–2.48 Å, 1 Ge at 2.45 Å, 3 Na at 3.08–3.21 Å
As ×2 at 0.1305 0.5000 0.9575; neighbours 1 Ge at 2.46 Å, 3 Zn at 2.51–2.85 Å, 3 Na at 3.06–3.09 Å
As ×2 at 0.1293 0.0000 0.4704; neighbours 2 Ge at 2.55 Å, 2 Zn at 2.62–2.92 Å, 3 Na at 3.13–3.15 Å
Volume 212.6 Å³ per formula unit, formation energy -353 kJ/mol

---

CsNaEuNb5O15
Space group Pc (No. 7), 46 atoms in the conventional cell
Cell: a = 7.614 Å, b = 10.427 Å, c = 7.800 Å, β = 90.07 °
Cs ×2 at 0.9937 0.9966 0.2735; neighbours 17 O at 3.29–4.03 Å
Na ×2 at 0.4924 0.5102 0.2794; neighbours 9 O at 2.30–3.03 Å
Eu ×2 at 0.9989 0.4822 0.7781; neighbours 10 O at 2.36–2.68 Å
Nb ×2 at 0.2459 0.3031 0.5344; neighbours 6 O at 1.87–2.10 Å
Nb ×2 at 0.7341 0.3084 0.5287; neighbours 6 O at 1.87–2.10 Å
Nb ×2 at 0.2427 0.3047 0.0355; neighbours 6 O at 1.88–2.08 Å
Nb ×2 at 0.7369 0.3094 0.0364; neighbours 6 O at 1.87–2.10 Å
Nb ×2 at 0.5033 0.9983 0.4969; neighbours 6 O at 1.78–2.12 Å
O ×2 at 0.5060 0.9932 0.2690; neighbours 2 Nb at 1.78–2.12 Å, 2 Cs at 3.71–3.90 Å
O ×2 at 0.3162 0.1326 0.0303; neighbours 2 Nb at 1.88–1.99 Å, 2 Cs at 3.41–3.44 Å
O ×2 at 0.6928 0.1325 0.0294; neighbours 2 Nb at 1.88–2.00 Å, 2 Cs at 3.30–3.32 Å
O ×2 at 0.2745 0.3370 0.7749; neighbours 2 Nb at 1.92–2.07 Å, 1 Na at 2.30 Å, 1 Eu at 2.59 Å
O ×2 at 0.7320 0.3389 0.7746; neighbours 2 Nb at 1.94–2.07 Å, 1 Na at 2.41 Å, 1 Eu at 2.52 Å, 1 Cs at 4.03 Å
O ×2 at 0.2027 0.3276 0.2755; neighbours 2 Nb at 1.91–2.06 Å, 1 Eu at 2.52 Å, 1 Na at 2.91 Å, 1 Cs at 3.80 Å
O ×2 at 0.8025 0.3279 0.2756; neighbours 2 Nb at 1.94–2.05 Å, 1 Eu at 2.48 Å, 1 Na at 3.03 Å, 1 Cs at 3.75 Å
O ×2 at 0.5024 0.3591 0.0555; neighbours 2 Nb at 1.87–2.06 Å, 2 Na at 2.35–2.55 Å
O ×2 at 0.3153 0.1311 0.5180; neighbours 2 Nb at 1.87–2.00 Å, 2 Cs at 3.40–3.43 Å
O ×2 at 0.6924 0.1317 0.5191; neighbours 2 Nb at 1.87–2.01 Å, 2 Cs at 3.31 Å
O ×2 at 0.1870 0.5000 0.5248; neighbours 2 Nb at 2.08–2.10 Å, 2 Eu at 2.40–2.45 Å, 1 Na at 3.02 Å
O ×2 at 0.8209 0.5000 0.5250; neighbours 2 Nb at 2.09 Å, 2 Eu at 2.36–2.40 Å
O ×2 at 0.0030 0.2798 0.9784; neighbours 2 Nb at 1.90–2.10 Å, 1 Eu at 2.63 Å, 2 Cs at 3.30–3.74 Å
O ×2 at 0.5017 0.3584 0.4929; neighbours 2 Nb at 1.87–2.06 Å, 2 Na at 2.30–2.62 Å
O ×2 at 0.0028 0.2786 0.5677; neighbours 2 Nb at 1.89–2.09 Å, 1 Eu at 2.68 Å, 2 Cs at 3.29–3.73 Å
Volume 309.6 Å³ per formula unit, formation energy -6484 kJ/mol

---

CrMo2B2
Space group P4/mbm (No. 127), 10 atoms in the conventional cell
Cell: a = 5.817 Å, c = 3.114 Å
Cr ×2 at 0.5000 0.5000 0.0000; neighbours 4 B at 2.34 Å, 8 Mo at 2.65 Å, 2 Cr at 3.11 Å
B ×4 at 0.6141 0.1141 0.0000; neighbours 1 B at 1.88 Å, 6 Mo at 2.32 Å, 2 Cr at 2.34 Å
Mo ×4 at 0.1769 0.6769 0.5000; neighbours 6 B at 2.32 Å, 4 Cr at 2.65 Å, 7 Mo at 2.91–3.11 Å
Volume 52.7 Å³ per formula unit, formation energy -213 kJ/mol

---

Ba6MgPr2Ru4O18
Space group C2/m (No. 12), 62 atoms in the conventional cell
Cell: a = 10.219 Å, b = 6.014 Å, c = 14.982 Å, β = 93.02 °
Ba ×4 at 0.2984 0.0000 0.1380; neighbours 9 O at 2.55–3.31 Å
Ba ×4 at 0.0186 0.0000 0.7398; neighbours 12 O at 2.78–3.31 Å
Ba ×4 at 0.6730 0.0000 0.5881; neighbours 12 O at 2.84–3.20 Å
Pr ×2 at 0.0000 0.0000 0.0000; neighbours 6 O at 2.25–2.43 Å
Pr ×2 at 0.5000 0.5000 0.5000; neighbours 6 O at 2.27 Å
Mg ×2 at 0.5000 0.0000 0.0000; neighbours 4 O at 2.00 Å
Ru ×4 at 0.3342 0.0000 0.8280; neighbours 6 O at 1.97–2.05 Å, 1 Ru at 2.50 Å
Ru ×4 at 0.6529 0.0000 0.3379; neighbours 6 O at 1.94–2.04 Å, 1 Ru at 2.50 Å
O ×4 at 0.1980 0.0000 0.5763; neighbours 1 Ru at 1.94 Å, 1 Pr at 2.27 Å, 4 Ba at 2.85–3.14 Å
O ×8 at 0.4315 0.7673 0.5941; neighbours 1 Ru at 1.96 Å, 1 Pr at 2.27 Å, 4 Ba at 2.82–3.20 Å
O ×8 at 0.5813 0.7800 0.0860; neighbours 1 Mg at 2.00 Å, 1 Ru at 2.01 Å, 1 Pr at 2.25 Å, 3 Ba at 2.86–3.31 Å
O ×4 at 0.8243 0.0000 0.1030; neighbours 1 Ru at 1.97 Å, 1 Pr at 2.43 Å, 3 Ba at 2.78–3.07 Å
O ×8 at 0.2620 0.2341 0.7385; neighbours 2 Ru at 2.04–2.05 Å, 4 Ba at 2.55–3.07 Å
O ×4 at 0.5049 0.0000 0.2448; neighbours 2 Ru at 2.00–2.02 Å, 4 Ba at 2.58–3.17 Å
Volume 459.8 Å³ per formula unit, formation energy -7157 kJ/mol

---

SrMg30CrO32
Space group P4/mmm (No. 123), 64 atoms in the conventional cell
Cell: a = 8.447 Å, c = 8.518 Å
Sr ×1 at 0.0000 0.0000 0.0000; neighbours 6 O at 2.28 Å
Mg ×2 at 0.0000 0.5000 0.0000; neighbours 6 O at 1.94–2.16 Å
Mg ×1 at 0.0000 0.0000 0.5000; neighbours 6 O at 1.96–2.14 Å
Mg ×2 at 0.0000 0.5000 0.5000; neighbours 6 O at 2.09–2.10 Å
Mg ×1 at 0.5000 0.5000 0.5000; neighbours 6 O at 2.00–2.13 Å
Mg ×4 at 0.2544 0.2544 0.0000; neighbours 6 O at 2.07–2.15 Å
Mg ×4 at 0.2504 0.2504 0.5000; neighbours 6 O at 2.11–2.13 Å
Mg ×8 at 0.0000 0.2552 0.2555; neighbours 6 O at 2.07–2.18 Å
Mg ×8 at 0.5000 0.2511 0.2528; neighbours 6 O at 2.11–2.15 Å
Cr ×1 at 0.5000 0.5000 0.0000; neighbours 6 O at 2.08–2.26 Å
O ×2 at 0.0000 0.0000 0.2699; neighbours 5 Mg at 1.96–2.16 Å, 1 Sr at 2.30 Å
O ×4 at 0.0000 0.5000 0.2533; neighbours 6 Mg at 2.07–2.16 Å
O ×2 at 0.5000 0.5000 0.2649; neighbours 5 Mg at 2.00–2.11 Å, 1 Cr at 2.26 Å
O ×8 at 0.2500 0.2500 0.2495; neighbours 6 Mg at 2.11–2.13 Å
O ×4 at 0.0000 0.2704 0.0000; neighbours 5 Mg at 1.94–2.18 Å, 1 Sr at 2.28 Å
O ×4 at 0.5000 0.2535 0.0000; neighbours 5 Mg at 2.07–2.15 Å, 1 Cr at 2.08 Å
O ×4 at 0.0000 0.2532 0.5000; neighbours 6 Mg at 2.08–2.14 Å
O ×4 at 0.5000 0.2484 0.5000; neighbours 6 Mg at 2.10–2.13 Å
Volume 607.8 Å³ per formula unit, formation energy -18736 kJ/mol